## Isostructural K2TlHgE6, E = Cl, Br and I, Fm-3m (No. 225) (calculated, from a machine-learned potential, ±0.7 kcal/mol per atom)

| compound | a (Å) | volume per formula unit (Å³) | formation energy (kcal/mol) |
| --- | --- | --- | --- |
| K2TlHgCl6 | 10.569 | 295.1 | -304 |
| K2TlHgBr6 | 11.099 | 341.8 | -245 |
| K2TlHgI6 | 11.903 | 421.6 | -182 |


## Relaxed crystal structures (±0.05 eV per atom)

LiHg2Tl
Space group P4/mmm (No. 123), 4 atoms in the conventional cell
Cell: a = 4.399 Å, c = 4.422 Å
Li ×1 at 0.0000 0.0000 0.0000; neighbours 4 Tl at 3.11 Å, 8 Hg at 3.12 Å
Tl ×1 at 0.5000 0.5000 0.0000; neighbours 4 Li at 3.11 Å, 8 Hg at 3.12 Å
Hg ×2 at 0.0000 0.5000 0.5000; neighbours 4 Hg at 3.11 Å, 4 Tl at 3.12 Å, 4 Li at 3.12 Å
Volume 85.6 Å³ per formula unit, formation energy -0.70 eV per formula unit

---

Cu2SnTe3
Space group Imm2 (No. 44), 12 atoms in the conventional cell
Cell: a = 4.335 Å, b = 12.899 Å, c = 6.025 Å
Cu ×4 at 0.0000 0.8304 0.7383; neighbours 4 Te at 2.56–2.59 Å
Sn ×2 at 0.5000 0.0000 0.2688; neighbours 4 Te at 2.73–2.82 Å
Te ×4 at 0.0000 0.6781 0.0140; neighbours 3 Cu at 2.56–2.57 Å, 1 Sn at 2.73 Å
Te ×2 at 0.0000 0.0000 0.9685; neighbours 2 Cu at 2.59 Å, 2 Sn at 2.82 Å
Volume 168.5 Å³ per formula unit, formation energy -1.27 eV per formula unit

---

KBaBiTeO6
Space group P2_1/m (No. 11), 20 atoms in the conventional cell
Cell: a = 5.950 Å, b = 5.950 Å, c = 8.451 Å, β = 90.01 °
K ×2 at 0.2495 0.7500 0.0000; neighbours 12 O at 2.97–3.09 Å
Ba ×2 at 0.2496 0.7500 0.5000; neighbours 12 O at 2.89–2.99 Å
Bi ×2 at 0.2502 0.2500 0.2357; neighbours 6 O at 2.26–2.34 Å
Te ×2 at 0.7498 0.7500 0.2562; neighbours 6 O at 1.90–1.95 Å
O ×2 at 0.7469 0.7500 0.0313; neighbours 1 Te at 1.90 Å, 1 Bi at 2.26 Å, 4 K at 2.97–3.00 Å
O ×2 at 0.7524 0.7500 0.4874; neighbours 1 Te at 1.95 Å, 1 Bi at 2.34 Å, 4 Ba at 2.96–2.99 Å
O ×4 at 0.5210 0.5212 0.2664; neighbours 1 Te at 1.93 Å, 1 Bi at 2.29 Å, 2 Ba at 2.89 Å, 2 K at 3.09 Å
O ×4 at 0.9786 0.9789 0.2638; neighbours 1 Te at 1.93 Å, 1 Bi at 2.30 Å, 2 Ba at 2.90 Å, 2 K at 3.07 Å
Volume 149.6 Å³ per formula unit, formation energy -18.56 eV per formula unit

---

Eu2AuBi
Space group Fm-3m (No. 225), 16 atoms in the conventional cell
Cell: a = 7.774 Å
Eu ×8 at 0.7500 0.7500 0.2500; neighbours 4 Au at 3.37 Å, 4 Bi at 3.37 Å, 6 Eu at 3.89 Å
Bi ×4 at 0.0000 0.5000 0.5000; neighbours 8 Eu at 3.37 Å
Au ×4 at 0.0000 0.0000 0.5000; neighbours 8 Eu at 3.37 Å
Volume 117.5 Å³ per formula unit, formation energy -3.74 eV per formula unit
Same arrangement of atoms: LiGd2In, Ho2RhZn


## TlHgF3 polymorphs (±0.8 kcal/mol)

A) Pbam, 87.5 Å³ per formula unit, relative energy 0.0 kcal/mol; a = 6.207 Å, b = 12.847 Å, c = 8.776 Å
   Tl (0.262, 0.380, 0.000): 6 F at 2.72–2.91 Å
   Tl (0.254, 0.374, 0.500): 4 F at 2.63–2.75 Å
   Hg (0.749, 0.375, 0.749): 6 F at 2.24–2.33 Å
   F (0.720, 0.334, 0.000): 2 Hg at 2.27 Å, 2 Tl at 2.75–2.90 Å
   F (0.690, 0.414, 0.500): 2 Hg at 2.28 Å, 2 Tl at 2.75 Å
   F (0.963, 0.238, 0.703): 2 Hg at 2.24–2.33 Å, 1 Tl at 2.63 Å
   F (0.000, 0.000, 0.808): 2 Hg at 2.29 Å, 2 Tl at 2.72 Å
   F (0.000, 0.500, 0.789): 2 Hg at 2.27 Å, 2 Tl at 2.91 Å
B) Cm, 90.1 Å³ per formula unit, relative energy 1.3 kcal/mol; a = 6.262 Å, b = 6.422 Å, c = 4.482 Å, β = 91.3 °
   Tl (0.536, 0.500, 0.045): 3 F at 2.62–2.63 Å
   Hg (0.010, 0.500, 0.519): 6 F at 2.22–2.33 Å
   F (0.952, 0.500, 0.006): 2 Hg at 2.22–2.32 Å, 1 Tl at 2.62 Å
   F (0.222, 0.773, 0.465): 2 Hg at 2.22–2.33 Å, 1 Tl at 2.63 Å


## HgTl polymorphs (±1.3 kJ/mol)

1) Pm-3m, 50.6 Å³ per formula unit, relative energy 0.4 kJ/mol
   Tl: 8 Hg at 3.20 Å
   Hg: 8 Tl at 3.20 Å
2) R-3m, 50.7 Å³ per formula unit, relative energy 0.0 kJ/mol
   Tl: 6 Hg at 3.21 Å, 6 Tl at 3.40 Å
   Hg: 6 Tl at 3.21 Å


## Isostructural M2HgTl, M = Nd, Sm, Eu, Gd, Dy, Er and Yb, Fm-3m (No. 225) (±0.05 eV per atom)

| compound | a (Å) | M–Hg distance (Å) | formation energy (eV per formula unit) |
| --- | --- | --- | --- |
| Nd2HgTl | 7.608 | 3.29 | -2.42 |
| Sm2HgTl | 7.558 | 3.27 | -2.45 |
| Eu2HgTl | 7.835 | 3.39 | -2.43 |
| Gd2HgTl | 7.483 | 3.24 | -2.35 |
| Dy2HgTl | 7.407 | 3.21 | -2.35 |
| Er2HgTl | 7.362 | 3.19 | -2.24 |
| Yb2HgTl | 7.530 | 3.26 | -2.36 |


## UHg3 polymorphs (±7 meV/atom)

1) P-6m2, 87.5 Å³ per formula unit, energy above the lowest 105 meV/atom; a = 3.121 Å, c = 10.378 Å
   U (0.333, 0.667, 0.000): 6 U at 3.12 Å, 6 Hg at 3.24 Å
   Hg (0.333, 0.667, 0.500): 12 Hg at 3.08–3.12 Å
   Hg (0.000, 0.000, 0.259): 9 Hg at 3.08–3.12 Å, 3 U at 3.24 Å

2) Cmcm, 93.3 Å³ per formula unit, energy above the lowest 0 meV/atom; a = 6.771 Å, b = 11.279 Å, c = 4.889 Å
   U (0.000, 0.849, 0.250): 12 Hg at 3.14–3.39 Å, 8 U at 4.20–4.89 Å
   Hg (0.272, 0.087, 0.250): 6 Hg at 3.04–3.28 Å, 4 U at 3.14–3.33 Å
   Hg (0.000, 0.328, 0.250): 6 Hg at 3.04–3.28 Å, 4 U at 3.16–3.39 Å


## HgVO3 polymorphs

1) P-1, 71.0 Å³ per formula unit, energy above the lowest 0 meV/atom; a = 3.579 Å, b = 4.719 Å, c = 8.568 Å, α = 88.1 °, β = 78.9 °, γ = 89.6 °
   V (0.194, 0.381, 0.135): 5 O at 1.61–1.99 Å
   Hg (0.283, 0.188, 0.572): 2 O at 2.10–2.67 Å, 1 Hg at 2.54 Å
   O (0.086, 0.486, 0.331): 1 V at 1.74 Å, 2 Hg at 2.10–2.67 Å
   O (0.193, 0.041, 0.149): 1 V at 1.61 Å
   O (0.709, 0.486, 0.092): 3 V at 1.88–1.99 Å
2) Pm-3m, 54.2 Å³ per formula unit, energy above the lowest 262 meV/atom; a = 3.785 Å
   V (0.500, 0.500, 0.500): 6 O at 1.89 Å
   Hg (0.000, 0.000, 0.000): 12 O at 2.68 Å
   O (0.500, 0.500, 0.000): 2 V at 1.89 Å, 4 Hg at 2.68 Å


## Hg2V2O7 polymorphs (±1.7 kcal/mol)

A) Pc, 168.0 Å³ per formula unit, relative energy 148.4 kcal/mol; a = 2.853 Å, b = 16.917 Å, c = 14.083 Å, β = 98.6 °
   V: 5 to 7 O at 1.70–2.60 Å, 2 to 4 V at 2.80–2.85 Å
   Hg: 0 to 1 O at 2.51–2.72 Å, 0 to 2 Hg at 2.85 Å
   O: 0 to 1 O at 1.21–1.47 Å, 0 to 3 V at 1.70–2.60 Å, 0 to 1 Hg at 2.51–2.72 Å
B) Pnma, 138.5 Å³ per formula unit, relative energy 0.0 kcal/mol; a = 7.104 Å, b = 3.624 Å, c = 21.509 Å
   V: 6 O at 1.62–2.46 Å
   Hg: 6 to 7 O at 2.07–2.63 Å
   O: 0 to 4 Hg at 2.07–2.63 Å, 0 to 4 V at 1.62–2.46 Å